## Relaxed crystal structures (computed, machine-learned potential, ±0.03 eV/atom)

Tl4Ca3O9
Space group Cm (No. 8), 32 atoms in the conventional cell
Cell: a = 11.083 Å, b = 3.334 Å, c = 12.195 Å, β = 102.94 °
Ca ×2 at 0.5456 0.0000 0.2865; neighbours 8 O at 2.33–2.93 Å
Ca ×2 at 0.9491 0.5000 0.7084; neighbours 7 O at 2.31–2.80 Å
Ca ×2 at 0.7430 0.5000 0.8725; neighbours 6 O at 2.24–2.47 Å
Tl ×2 at 0.6466 0.5000 0.5621; neighbours 6 O at 2.07–2.40 Å
Tl ×2 at 0.8453 0.0000 0.4379; neighbours 6 O at 2.13–2.38 Å
Tl ×2 at 0.5035 0.5000 0.9986; neighbours 6 O at 2.10–2.40 Å
Tl ×2 at 0.7634 0.0000 0.1271; neighbours 6 O at 2.11–2.35 Å
O ×2 at 0.6880 0.5000 0.3977; neighbours 3 Tl at 2.15–2.38 Å, 2 Ca at 2.48 Å
O ×2 at 0.8033 0.0000 0.6019; neighbours 3 Tl at 2.15–2.38 Å, 2 Ca at 2.48 Å
O ×2 at 0.5941 0.5000 0.7147; neighbours 1 Tl at 2.07 Å, 3 Ca at 2.24–2.31 Å
O ×2 at 0.8978 0.0000 0.2799; neighbours 2 Tl at 2.11–2.13 Å, 2 Ca at 2.33 Å
O ×2 at 0.6268 0.5000 0.1616; neighbours 3 Tl at 2.15–2.35 Å, 2 Ca at 2.55 Å
O ×2 at 0.8818 0.0000 0.8399; neighbours 1 Tl at 2.10 Å, 4 Ca at 2.36–2.54 Å
O ×2 at 0.8791 0.5000 0.0627; neighbours 4 Tl at 2.34–2.40 Å, 2 Ca at 2.47–2.93 Å
O ×2 at 0.6397 0.0000 0.9572; neighbours 3 Tl at 2.21–2.38 Å, 2 Ca at 2.38 Å
O ×2 at 0.9927 0.5000 0.4914; neighbours 4 Tl at 2.32–2.40 Å, 2 Ca at 2.69–2.80 Å
Volume 219.6 Å³ per formula unit, formation energy -1.789 eV/atom

Tl2CaO4
Space group Cmcm (No. 63), 28 atoms in the conventional cell
Cell: a = 3.312 Å, b = 10.978 Å, c = 10.413 Å
Ca ×4 at 0.5000 0.3917 0.7500; neighbours 8 O at 2.32–2.86 Å
Tl ×8 at 0.0000 0.3652 0.0718; neighbours 6 O at 2.13–2.34 Å
O ×4 at 0.5000 0.0397 0.7500; neighbours 2 Tl at 2.13 Å, 2 Ca at 2.32 Å
O ×4 at 0.5000 0.5000 0.0000; neighbours 4 Tl at 2.34 Å, 2 Ca at 2.86 Å
O ×8 at 0.0000 0.2798 0.6166; neighbours 3 Tl at 2.17–2.34 Å, 2 Ca at 2.49 Å
Volume 94.7 Å³ per formula unit, formation energy -1.570 eV/atom

CaTm2O4
Space group Pnma (No. 62), 28 atoms in the conventional cell
Cell: a = 9.704 Å, b = 3.315 Å, c = 11.607 Å
Ca ×4 at 0.7461 0.2500 0.6482; neighbours 8 O at 2.49–2.92 Å
Tm ×4 at 0.5753 0.2500 0.3887; neighbours 6 O at 2.15–2.31 Å
Tm ×4 at 0.5812 0.2500 0.8879; neighbours 7 O at 2.19–3.16 Å
O ×4 at 0.5034 0.7500 0.2868; neighbours 3 Tm at 2.15–2.19 Å, 2 Ca at 2.54–2.92 Å
O ×4 at 0.5765 0.2500 0.0809; neighbours 3 Tm at 2.24–2.28 Å, 2 Ca at 2.51 Å
O ×4 at 0.6334 0.7500 0.5190; neighbours 4 Tm at 2.29–3.16 Å, 2 Ca at 2.49 Å
O ×4 at 0.7155 0.7500 0.8158; neighbours 3 Tm at 2.20–2.27 Å, 2 Ca at 2.57 Å
Volume 93.3 Å³ per formula unit, formation energy -3.722 eV/atom


## Relaxed crystal structures (±0.04 eV per atom)

### CaTmO3
Space group Pm (No. 6), 5 atoms in the conventional cell
Cell: a = 4.284 Å, b = 4.273 Å, c = 4.469 Å, β = 107.00 °
Ca ×1 at 0.1653 0.5000 0.8862; neighbours 6 O at 2.38–2.50 Å
Tm ×1 at 0.4756 0.0000 0.5019; neighbours 6 O at 2.16–2.33 Å
O ×1 at 0.0031 0.0000 0.6596; neighbours 2 Tm at 2.16–2.33 Å, 2 Ca at 2.38 Å
O ×1 at 0.4812 0.0000 0.0031; neighbours 2 Tm at 2.23 Å, 2 Ca at 2.50 Å
O ×1 at 0.3748 0.5000 0.4492; neighbours 2 Tm at 2.18 Å, 2 Ca at 2.38–2.41 Å
Volume 78.2 Å³ per formula unit, formation energy -14.78 eV per formula unit

### Ca2UO5
Space group P2_1/c (No. 14), 32 atoms in the conventional cell
Cell: a = 7.871 Å, b = 5.426 Å, c = 11.392 Å, β = 108.49 °
Ca ×4 at 0.8447 0.4347 0.6826; neighbours 7 O at 2.31–2.65 Å
Ca ×4 at 0.6538 0.9922 0.8619; neighbours 7 O at 2.26–2.92 Å
U ×2 at 0.0000 0.5000 0.0000; neighbours 6 O at 2.01–2.22 Å
U ×2 at 0.5000 0.5000 0.0000; neighbours 6 O at 1.95–2.19 Å
O ×4 at 0.7491 0.1822 0.5022; neighbours 2 U at 2.19–2.22 Å, 2 Ca at 2.34–2.38 Å
O ×4 at 0.9864 0.2586 0.3707; neighbours 1 U at 2.01 Å, 3 Ca at 2.33–2.92 Å
O ×4 at 0.3831 0.3069 0.4291; neighbours 1 U at 1.95 Å, 3 Ca at 2.31–2.71 Å
O ×4 at 0.5564 0.1737 0.6733; neighbours 1 U at 2.10 Å, 3 Ca at 2.26–2.65 Å
O ×4 at 0.1216 0.2166 0.6453; neighbours 1 U at 2.01 Å, 3 Ca at 2.34–2.63 Å
Volume 115.4 Å³ per formula unit, formation energy -27.62 eV per formula unit